## Crystal structures of MgScS3 (calculated, machine-learned potential, ±0.8 kcal/mol)

a) R-3, 101.8 Å³ per formula unit, energy above the lowest 0.0 kcal/mol; a = 6.448 Å, c = 16.957 Å
   Mg (0.333, 0.667, 0.817): 6 S at 2.49–2.65 Å
   Sc (0.667, 0.333, 0.676): 6 S at 2.52–2.58 Å
   S (0.648, 0.662, 0.916): 2 Mg at 2.49–2.65 Å, 2 Sc at 2.52–2.58 Å
b) C2/m, 111.4 Å³ per formula unit, energy above the lowest 11.0 kcal/mol; a = 7.372 Å, b = 11.305 Å, c = 6.319 Å, β = 122.2 °
   Mg (0.000, 0.335, 0.000): 6 S at 2.48–2.87 Å
   Sc (0.778, 0.000, 0.758): 6 S at 2.47–2.85 Å
   S (0.050, 0.150, 0.815): 2 Sc at 2.50–2.85 Å, 2 Mg at 2.52–2.87 Å
   S (0.580, 0.000, 0.296): 2 Sc at 2.47 Å, 2 Mg at 2.48 Å

## Crystal structures of MgScSe3

a) P-1, 121.0 Å³ per formula unit, relative energy 7.9 kcal/mol; a = 6.109 Å, b = 6.924 Å, c = 7.116 Å, α = 115.7 °, β = 103.6 °, γ = 104.2 °
   Mg (0.344, 0.673, 0.440): 5 Se at 2.60–2.68 Å
   Sc (0.990, 0.024, 0.788): 6 Se at 2.59–2.94 Å
   Se (0.404, 0.288, 0.181): 2 Mg at 2.63–2.68 Å, 2 Sc at 2.74–2.94 Å
   Se (0.912, 0.316, 0.167): 1 Mg at 2.65 Å, 2 Sc at 2.69–2.82 Å
   Se (0.304, 0.076, 0.606): 2 Sc at 2.59–2.63 Å, 2 Mg at 2.60–2.62 Å
b) R-3, 116.3 Å³ per formula unit, relative energy 0.0 kcal/mol; a = 6.735 Å, c = 17.758 Å
   Mg (0.333, 0.667, 0.819): 6 Se at 2.61–2.77 Å
   Sc (0.667, 0.333, 0.673): 6 Se at 2.64–2.69 Å
   Se (0.340, 0.348, 0.916): 2 Mg at 2.61–2.77 Å, 2 Sc at 2.64–2.69 Å

## Crystal structures of MgSi (±0.3 kcal/mol)

1) P1, 37.8 Å³ per formula unit, energy above the lowest 4.6 kcal/mol; a = 5.963 Å, b = 6.096 Å, c = 13.136 Å, α = 102.2 °, β = 98.1 °, γ = 99.0 °
   Mg: 4 to 8 Si at 2.57–3.14 Å, 4 to 5 Mg at 2.90–3.51 Å
   Si: 1 to 3 Si at 2.35–2.62 Å, 4 to 7 Mg at 2.57–3.14 Å
2) P2_1/m, 37.6 Å³ per formula unit, energy above the lowest 0.0 kcal/mol; a = 5.180 Å, b = 3.608 Å, c = 12.177 Å, β = 98.1 °
   Mg: 6 Si at 2.69–2.95 Å, 4 to 6 Mg at 3.26–3.44 Å
   Si: 2 Si at 2.37 Å, 6 Mg at 2.69–2.95 Å
3) P-1, 37.3 Å³ per formula unit, energy above the lowest 1.2 kcal/mol; a = 4.356 Å, b = 6.204 Å, c = 8.884 Å, α = 76.9 °, β = 89.3 °, γ = 73.3 °
   Mg: 6 Si at 2.70–2.95 Å, 5 to 7 Mg at 3.26–3.50 Å
   Si: 2 Si at 2.39–2.43 Å, 6 Mg at 2.70–2.95 Å
4) Cmcm, 37.2 Å³ per formula unit, energy above the lowest 2.0 kcal/mol; a = 4.303 Å, b = 11.824 Å, c = 5.841 Å
   Mg: 6 to 8 Si at 2.74–3.10 Å, 5 to 7 Mg at 3.25–3.49 Å
   Si: 2 Si at 2.37–2.41 Å, 7 Mg at 2.74–3.10 Å
5) P-1, 36.9 Å³ per formula unit, energy above the lowest 6.0 kcal/mol; a = 4.260 Å, b = 5.586 Å, c = 10.288 Å, α = 104.1 °, β = 93.1 °, γ = 109.4 °
   Mg: 5 to 7 Si at 2.64–3.05 Å, 4 to 6 Mg at 3.06–3.48 Å
   Si: 1 to 4 Si at 2.40–2.60 Å, 5 to 7 Mg at 2.64–3.05 Å
6) C2/m, 36.9 Å³ per formula unit, energy above the lowest 6.0 kcal/mol; a = 10.556 Å, b = 4.190 Å, c = 10.393 Å, β = 105.6 °
   Mg: 4 to 7 Si at 2.64–3.06 Å, 5 to 7 Mg at 3.10–3.44 Å
   Si: 1 to 4 Si at 2.38–2.59 Å, 5 to 6 Mg at 2.64–3.06 Å